## Relaxed crystal structure (calculated, from a machine-learned potential, ±0.03 eV per atom)

### Na14Sc4In4Si7S5O48
Space group P1 (No. 1), 246 atoms in the conventional cell
Cell: a = 9.014 Å, b = 15.619 Å, c = 22.082 Å, α = 90.17 °, β = 90.25 °, γ = 90.18 °
Na: neighbours 5 to 8 O at 2.21–3.05 Å
Sc: neighbours 6 O at 1.95–2.36 Å
In: neighbours 6 O at 2.01–2.60 Å
Si: neighbours 4 O at 1.61–1.67 Å
S: neighbours 4 O at 1.45–1.49 Å
O: neighbours 0 to 1 Si at 1.61–1.67 Å, 0 to 1 Sc at 1.95–2.36 Å, 0 to 4 Na at 2.21–3.05 Å, 0 to 1 S at 1.45–1.49 Å, 0 to 1 In at 2.01–2.60 Å
Volume 1036.3 Å³ per formula unit, formation energy -206.27 eV per formula unit

## Relaxed crystal structures (±3 kJ/mol per atom)

Na4ScInSi2SO12
Space group P1 (No. 1), 126 atoms in the conventional cell
Cell: a = 9.067 Å, b = 9.069 Å, c = 21.811 Å, α = 88.95 °, β = 88.96 °, γ = 60.44 °
Na: neighbours 6 to 9 O at 2.30–3.05 Å
Sc: neighbours 6 O at 1.96–2.33 Å
In: neighbours 6 O at 2.03–2.41 Å
Si: neighbours 4 O at 1.61–1.65 Å
S: neighbours 4 O at 1.46–1.48 Å
O: neighbours 0 to 1 S at 1.46–1.48 Å, 0 to 1 Sc at 1.96–2.33 Å, 1 to 4 Na at 2.30–3.05 Å, 0 to 1 Si at 1.61–1.65 Å, 0 to 1 In at 2.03–2.41 Å
Volume 259.9 Å³ per formula unit, formation energy -5210 kJ/mol

Na6Sc2In2Si3S3O24
Space group P1 (No. 1), 120 atoms in the conventional cell
Cell: a = 8.961 Å, b = 8.967 Å, c = 22.213 Å, α = 90.17 °, β = 90.52 °, γ = 119.96 °
Na: neighbours 5 to 8 O at 2.23–3.04 Å
Sc: neighbours 6 O at 1.94–2.31 Å
In: neighbours 6 O at 2.00–2.49 Å
Si: neighbours 4 O at 1.60–1.66 Å
S: neighbours 4 O at 1.45–1.49 Å
O: neighbours 0 to 1 Si at 1.60–1.66 Å, 0 to 1 Sc at 1.94–2.31 Å, 0 to 3 Na at 2.23–3.04 Å, 0 to 1 S at 1.45–1.49 Å, 0 to 1 In at 2.00–2.49 Å
Volume 515.5 Å³ per formula unit, formation energy -9488 kJ/mol

Na10Sc4In4Si5S7O48
Space group P1 (No. 1), 234 atoms in the conventional cell
Cell: a = 8.913 Å, b = 15.500 Å, c = 22.266 Å, α = 90.33 °, β = 90.05 °, γ = 90.08 °
Na: neighbours 5 to 8 O at 2.23–3.05 Å
Sc: neighbours 6 O at 1.91–2.33 Å
In: neighbours 6 O at 1.98–2.45 Å
Si: neighbours 4 O at 1.60–1.67 Å
S: neighbours 4 O at 1.44–1.49 Å
O: neighbours 0 to 1 S at 1.44–1.49 Å, 0 to 1 In at 1.98–2.45 Å, 0 to 3 Na at 2.23–3.05 Å, 0 to 1 Sc at 1.91–2.33 Å, 0 to 1 Si at 1.60–1.67 Å
Volume 1025.3 Å³ per formula unit, formation energy -18031 kJ/mol